# Crystal structures (calculated, from a machine-learned potential, ±0.05 eV per atom)

Hg8In2As5Br7
Space group P1 (No. 1), 22 atoms in the conventional cell
Cell: a = 7.758 Å, b = 7.759 Å, c = 12.549 Å, α = 90.69 °, β = 90.08 °, γ = 119.81 °
In ×1 at 0.9942 0.9925 0.2052; neighbours 4 Br at 2.49 Å
In ×1 at 0.9872 0.9841 0.7014; neighbours 3 Br at 2.56 Å, 1 As at 2.56 Å
Hg ×1 at 0.6848 0.3441 0.2844; neighbours 2 As at 2.47–2.53 Å
Hg ×1 at 0.3442 0.6899 0.7182; neighbours 2 As at 2.46–2.51 Å
Hg ×1 at 0.0758 0.3524 0.5085; neighbours 3 As at 2.55–2.85 Å
Hg ×1 at 0.6084 0.6138 0.5002; neighbours 3 As at 2.54–2.90 Å
Hg ×1 at 0.3460 0.0830 0.4941; neighbours 3 As at 2.54–2.87 Å
Hg ×1 at 0.9922 0.4899 0.9932; neighbours 2 As at 2.47 Å, 1 Br at 3.46 Å
Hg ×1 at 0.4996 0.4939 0.9954; neighbours 2 As at 2.47 Å, 1 Br at 3.45 Å
Hg ×1 at 0.4950 0.9936 0.0013; neighbours 2 As at 2.47 Å, 1 Br at 3.44 Å
As ×1 at 0.7092 0.3495 0.4805; neighbours 4 Hg at 2.47–2.85 Å
As ×1 at 0.3456 0.7164 0.5227; neighbours 4 Hg at 2.46–2.87 Å
As ×1 at 0.3292 0.6599 0.9173; neighbours 4 Hg at 2.47–2.51 Å
As ×1 at 0.6658 0.3306 0.0828; neighbours 4 Hg at 2.48–2.53 Å
As ×1 at 0.9805 0.9871 0.4976; neighbours 3 Hg at 2.55–2.90 Å, 1 In at 2.56 Å
Br ×1 at 0.1400 0.7806 0.2535; neighbours 1 In at 2.49 Å
Br ×1 at 0.2151 0.3544 0.2459; neighbours 1 In at 2.50 Å
Br ×1 at 0.6379 0.8612 0.2510; neighbours 1 In at 2.50 Å
Br ×1 at 0.8027 0.1495 0.7836; neighbours 1 In at 2.56 Å, 1 Hg at 3.44 Å
Br ×1 at 0.8209 0.6321 0.7752; neighbours 1 In at 2.56 Å, 1 Hg at 3.46 Å
Br ×1 at 0.3382 0.1650 0.7822; neighbours 1 In at 2.56 Å, 1 Hg at 3.45 Å
Br ×1 at 0.9875 0.9764 0.0057; neighbours 1 In at 2.50 Å
Volume 655.4 Å³ per formula unit, formation energy −8.82 eV per formula unit

Lu2Fe14B
Space group P4_2/mnm (No. 136), 68 atoms in the conventional cell
Cell: a = 8.674 Å, c = 11.820 Å
Lu ×4 at 0.8556 0.1444 0.0000; neighbours 1 B at 2.81 Å, 16 Fe at 3.01–3.33 Å, 3 Lu at 3.54–3.73 Å
Lu ×4 at 0.7328 0.7328 0.0000; neighbours 16 Fe at 2.97–3.17 Å, 2 B at 3.25 Å, 2 Lu at 3.73 Å
Fe ×16 at 0.3578 0.0369 0.1733; neighbours 10 Fe at 2.34–2.62 Å, 2 Lu at 2.97–3.18 Å
Fe ×16 at 0.5654 0.2245 0.1272; neighbours 1 B at 2.05 Å, 10 Fe at 2.43–3.01 Å, 2 Lu at 3.01 Å
Fe ×8 at 0.6830 0.6830 0.7540; neighbours 12 Fe at 2.60–2.76 Å, 2 Lu at 2.97–3.04 Å
Fe ×8 at 0.9029 0.9029 0.8024; neighbours 9 Fe at 2.34–2.76 Å, 3 Lu at 3.13–3.16 Å
Fe ×4 at 0.0000 0.0000 0.3841; neighbours 2 B at 2.07 Å, 9 Fe at 2.46–2.74 Å, 2 Lu at 3.17 Å
Fe ×4 at 0.5000 0.0000 0.0000; neighbours 8 Fe at 2.41–2.52 Å, 4 Lu at 3.07–3.33 Å
B ×4 at 0.6267 0.3733 0.0000; neighbours 6 Fe at 2.05–2.07 Å, 3 Lu at 2.81–3.25 Å
Volume 222.3 Å³ per formula unit, formation energy −1.28 eV per formula unit

NaCuPO4
Space group P2_12_12_1 (No. 19), 28 atoms in the conventional cell
Cell: a = 4.768 Å, b = 7.134 Å, c = 9.689 Å
Na ×4 at 0.9805 0.7320 0.3116; neighbours 7 O at 2.41–2.69 Å
Cu ×4 at 0.4978 0.4370 0.4574; neighbours 5 O at 1.91–2.30 Å
P ×4 at 0.0673 0.9760 0.8663; neighbours 4 O at 1.53–1.56 Å
O ×4 at 0.8347 0.5312 0.7786; neighbours 1 P at 1.53 Å, 1 Cu at 1.92 Å, 2 Na at 2.43–2.54 Å
O ×4 at 0.7477 0.9782 0.8775; neighbours 1 P at 1.53 Å, 1 Cu at 2.00 Å, 2 Na at 2.42–2.69 Å
O ×4 at 0.7896 0.6102 0.5304; neighbours 1 P at 1.54 Å, 1 Cu at 1.99 Å, 2 Na at 2.41–2.46 Å
O ×4 at 0.3012 0.2190 0.3974; neighbours 1 P at 1.56 Å, 2 Cu at 1.91–2.30 Å, 1 Na at 2.43 Å
Volume 82.4 Å³ per formula unit, formation energy −14.69 eV per formula unit